## AgTa3O8 polymorphs (computed, from a machine-learned potential, ±1.9 kcal/mol)

A) Pmn2_1, 149.4 Å³ per formula unit, relative energy 6.0 kcal/mol; a = 16.894 Å, b = 9.003 Å, c = 7.856 Å
   Ta: 6 to 7 O at 1.81–2.14 Å
   Ag: 6 to 7 O at 2.36–2.74 Å
   O: 2 to 3 Ta at 1.81–2.14 Å, 0 to 2 Ag at 2.36–2.74 Å
B) Ibam, 131.6 Å³ per formula unit, relative energy 0.0 kcal/mol; a = 7.248 Å, b = 10.526 Å, c = 6.900 Å
   Ta: 7 to 8 O at 1.92–2.25 Å
   Ag: 8 O at 2.53–2.75 Å
   O: 2 to 3 Ta at 1.92–2.25 Å, 0 to 2 Ag at 2.53–2.75 Å
C) P2_1/c, 147.7 Å³ per formula unit, relative energy 6.5 kcal/mol; a = 7.644 Å, b = 5.185 Å, c = 15.628 Å, β = 107.4 °
   Ta: 6 O at 1.85–2.33 Å
   Ag: 6 O at 2.29–2.56 Å
   O: 2 to 3 Ta at 1.85–2.33 Å, 0 to 1 Ag at 2.29–2.56 Å

---

## AgTa4S8 polymorphs (±2 kcal/mol)

1) Pm, 250.6 Å³ per formula unit, relative energy 0.5 kcal/mol
   Ta: 6 S at 2.43–2.50 Å
   Ag: 4 S at 2.39–2.63 Å
   S: 0 to 2 Ag at 2.39–2.63 Å, 3 Ta at 2.43–2.50 Å

2) P-1, 249.9 Å³ per formula unit, relative energy 0.0 kcal/mol
   Ta: 6 S at 2.44–2.52 Å
   Ag: 4 S at 2.39–2.61 Å
   S: 3 Ta at 2.44–2.52 Å, 0 to 1 Ag at 2.39–2.61 Å

---

## AgTl3 polymorphs (±3 kJ/mol)

a) Pm-3m, 97.3 Å³ per formula unit, energy above the lowest 0.0 kJ/mol; a = 4.600 Å
   Tl (0.000, 0.500, 0.500): 8 Tl at 3.25 Å, 4 Ag at 3.25 Å
   Ag (0.000, 0.000, 0.000): 12 Tl at 3.25 Å
b) I4/mmm, 97.1 Å³ per formula unit, energy above the lowest 0.8 kJ/mol; a = 4.614 Å, c = 9.123 Å
   Tl (0.500, 0.000, 0.750): 4 Ag at 3.24 Å, 8 Tl at 3.24–3.26 Å
   Tl (0.500, 0.500, 0.000): 8 Tl at 3.24 Å, 4 Ag at 3.26 Å
   Ag (0.500, 0.500, 0.500): 12 Tl at 3.24–3.26 Å